Crystal structures (computed, from a machine-learned potential, ±0.03 eV per atom)

### BaGaF5
Space group P2_12_12_1 (No. 19), 28 atoms in the conventional cell
Cell: a = 4.915 Å, b = 5.634 Å, c = 13.854 Å
Ba ×4 at 0.7244 0.6555 0.6585; neighbours 12 F at 2.63–3.20 Å
Ga ×4 at 0.3167 0.1431 0.5851; neighbours 6 F at 1.84–1.94 Å
F ×4 at 0.9606 0.6070 0.4835; neighbours 1 Ga at 1.84 Å, 2 Ba at 2.70 Å
F ×4 at 0.6551 0.5699 0.3291; neighbours 1 Ga at 1.87 Å, 3 Ba at 2.63–3.20 Å
F ×4 at 0.1898 0.4013 0.6544; neighbours 1 Ga at 1.85 Å, 3 Ba at 2.70–2.99 Å
F ×4 at 0.6142 0.1477 0.6709; neighbours 1 Ga at 1.88 Å, 3 Ba at 2.83–2.92 Å
F ×4 at 0.5158 0.3602 0.5024; neighbours 2 Ga at 1.91–1.94 Å, 1 Ba at 2.91 Å
Volume 95.9 Å³ per formula unit, formation energy −24.84 eV per formula unit

### Ho4BClO7
Space group P2_1/c (No. 14), 52 atoms in the conventional cell
Cell: a = 8.527 Å, b = 7.979 Å, c = 12.157 Å, β = 120.19 °
Ho ×4 at 0.2025 0.6247 0.7206; neighbours 6 O at 2.21–2.34 Å, 1 Cl at 3.07 Å
Ho ×4 at 0.5773 0.6179 0.4096; neighbours 6 O at 2.24–2.34 Å, 1 Cl at 2.92 Å
Ho ×4 at 0.4279 0.6398 0.0792; neighbours 7 O at 2.24–2.65 Å, 1 Cl at 3.29 Å
Ho ×4 at 0.8198 0.6136 0.7810; neighbours 5 O at 2.19–2.33 Å, 2 Cl at 2.84–3.20 Å
B ×4 at 0.1312 0.8681 0.9133; neighbours 3 O at 1.36 Å
Cl ×4 at 0.8857 0.8468 0.5330; neighbours 5 Ho at 2.84–3.29 Å
O ×4 at 0.4623 0.6220 0.9033; neighbours 4 Ho at 2.21–2.30 Å
O ×4 at 0.6905 0.6380 0.2742; neighbours 4 Ho at 2.25–2.30 Å
O ×4 at 0.3203 0.6179 0.2170; neighbours 4 Ho at 2.21–2.30 Å
O ×4 at 0.5744 0.6209 0.5927; neighbours 4 Ho at 2.19–2.30 Å
O ×4 at 0.2261 0.8905 0.0428; neighbours 1 B at 1.37 Å, 3 Ho at 2.27–2.53 Å
O ×4 at 0.0620 0.0006 0.8322; neighbours 1 B at 1.36 Å, 2 Ho at 2.24–2.26 Å
O ×4 at 0.1181 0.7082 0.8681; neighbours 1 B at 1.37 Å, 3 Ho at 2.33–2.65 Å
Volume 178.7 Å³ per formula unit, formation energy −47.35 eV per formula unit